Relaxed crystal structure (computed, ±0.03 eV/atom)

MgWF4
Space group P1 (No. 1), 12 atoms in the conventional cell
Cell: a = 5.024 Å, b = 6.027 Å, c = 6.210 Å, α = 61.01 °, β = 81.62 °, γ = 72.43 °
Mg ×1 at 0.4375 0.8654 0.5093
Mg ×1 at 0.4376 0.3656 0.5090
W ×1 at 0.0082 0.4106 0.0004
W ×1 at 0.0098 0.0428 1.0000
F ×1 at 0.6873 0.4416 0.2291
F ×1 at 0.7825 0.6852 0.6958
F ×1 at 0.3305 0.5230 0.7487
F ×1 at 0.7843 0.1865 0.6944
F ×1 at 0.2463 0.2582 0.3167
F ×1 at 0.6937 0.9387 0.2324
F ×1 at 0.2495 0.7603 0.3162
F ×1 at 0.3328 0.0223 0.7481
Volume 78.4 Å³ per formula unit, formation energy -2.603 eV/atom


Relaxed crystal structure (±0.7 kcal/mol per atom)

### RbAg3Te2
Space group C2/m (No. 12), 24 atoms in the conventional cell
Cell: a = 17.350 Å, b = 4.539 Å, c = 9.128 Å, β = 113.00 °
Rb ×4 at 0.3642 0.5000 0.4521; neighbours 7 Te at 3.65–3.76 Å, 7 Ag at 4.00–4.33 Å, 5 Rb at 4.44–4.93 Å
Ag ×4 at 0.0599 0.0000 0.9096; neighbours 3 Te at 2.77–2.83 Å, 7 Ag at 2.93–3.32 Å, 2 Rb at 4.00–4.23 Å
Ag ×4 at 0.4141 0.0000 0.8732; neighbours 4 Te at 2.73–3.44 Å, 6 Ag at 2.81–3.32 Å, 2 Rb at 4.25 Å
Ag ×4 at 0.1915 0.5000 0.9586; neighbours 4 Te at 2.78–3.13 Å, 5 Ag at 2.81–3.13 Å, 3 Rb at 4.16–4.33 Å
Te ×4 at 0.2986 0.5000 0.7984; neighbours 6 Ag at 2.78–3.13 Å, 3 Rb at 3.65–3.76 Å
Te ×4 at 0.0213 0.5000 0.7197; neighbours 5 Ag at 2.73–3.44 Å, 4 Rb at 3.65–3.74 Å
Volume 165.4 Å³ per formula unit, formation energy -65 kcal/mol